# Relaxed crystal structure (computed, ±0.03 eV/atom)

### Na5W6O18
Space group Cmcm (No. 63), 116 atoms in the conventional cell
Cell: a = 7.704 Å, b = 10.896 Å, c = 16.340 Å
Na ×8 at 0.5000 0.6266 0.5845; neighbours 12 O at 2.70–2.74 Å
Na ×4 at 0.5000 0.3750 0.7500; neighbours 12 O at 2.70–2.72 Å
Na ×8 at 0.5000 0.8766 0.4150; neighbours 12 O at 2.69–2.75 Å
W ×16 at 0.7490 0.1250 0.0844; neighbours 6 O at 1.91–1.94 Å
W ×8 at 0.7500 0.1250 0.7500; neighbours 6 O at 1.93 Å
O ×8 at 0.7497 0.0000 0.5000; neighbours 2 W at 1.94 Å, 4 Na at 2.73–2.74 Å
O ×16 at 0.7525 0.9989 0.3342; neighbours 2 W at 1.91–1.93 Å, 3 Na at 2.70–2.72 Å
O ×16 at 0.7475 0.2489 0.6658; neighbours 2 W at 1.91–1.93 Å, 3 Na at 2.69–2.72 Å
O ×8 at 0.2500 0.7500 0.5000; neighbours 2 W at 1.94 Å, 4 Na at 2.72–2.75 Å
O ×8 at 0.5000 0.3750 0.5835; neighbours 2 W at 1.93 Å, 4 Na at 2.72–2.74 Å
O ×4 at 0.5000 0.3775 0.2500; neighbours 2 W at 1.93 Å, 3 Na at 2.70 Å
O ×4 at 0.5000 0.8725 0.2500; neighbours 2 W at 1.93 Å, 3 Na at 2.70 Å
O ×8 at 0.5000 0.8750 0.9181; neighbours 2 W at 1.92 Å, 3 Na at 2.71–2.73 Å
Volume 342.9 Å³ per formula unit, formation energy -2.248 eV/atom